Reaction energies between solids at 0 K (calculated)

2 CsBr + BaCl2 ⟶ 2 CsCl + BaBr2
Formation energies (kcal/mol): CsBr −95.6; BaCl2 −206.8; CsCl −106.1; BaBr2 −178.6.
ΔE = 2×(−106.1) + 1×(−178.6) − 2×(−95.6) − 1×(−206.8) ≈ 7 ± 1.2 kcal/mol

2 Nd2Te3 + 3 ZrF4 ⟶ 4 NdF3 + 3 ZrTe2
Formation energies (kcal/mol): Nd2Te3 −198.7; ZrF4 −458.6; NdF3 −406.1; ZrTe2 −71.0.
ΔE = 4×(−406.1) + 3×(−71.0) − 2×(−198.7) − 3×(−458.6) ≈ −64 ± 17 kcal/mol

2 BaO + HfTe2 ⟶ 2 BaTe + HfO2
Formation energies (kcal/mol): BaO −132; HfTe2 −69; BaTe −97; HfO2 −268.
ΔE = 2×(−97) + 1×(−268) − 2×(−132) − 1×(−69) = −129 ± 5 kcal/mol

3 K2Se + 2 YBr3 ⟶ 6 KBr + Y2Se3
Formation energies (kcal/mol): K2Se −88.6; YBr3 −199.3; KBr −92.5; Y2Se3 −253.3.
ΔE = 6×(−92.5) + 1×(−253.3) − 3×(−88.6) − 2×(−199.3) ≈ −144 ± 12 kcal/mol

4 GaBr3 + 3 HfTe2 ⟶ 2 Ga2Te3 + 3 HfBr4
Formation energies (kcal/mol): GaBr3 −89.2; HfTe2 −68.5; Ga2Te3 −47.1; HfBr4 −169.4.
ΔE = 2×(−47.1) + 3×(−169.4) − 4×(−89.2) − 3×(−68.5) ≈ −40 ± 17 kcal/mol

3 CaS + Al2Te3 ⟶ 3 CaTe + Al2S3
Formation energies (kcal/mol): CaS −113.6; Al2Te3 −65.2; CaTe −87.4; Al2S3 −152.5.
ΔE = 3×(−87.4) + 1×(−152.5) − 3×(−113.6) − 1×(−65.2) ≈ −9 ± 8 kcal/mol

NdBr3 + LuCl3 → NdCl3 + LuBr3   -3 ± 1.3 kcal/mol
2 Nd2Te3 + 3 ZrI4 → 4 NdI3 + 3 ZrTe2   -26 ± 17 kcal/mol

2 MgS + ZrTe2 = 2 MgTe + ZrS2   12 ± 5 kcal/mol
Rb2O + ZnSe = Rb2Se + ZnO   -51 ± 3 kcal/mol

3 BaS + Sc2O3 = 3 BaO + Sc2S3   6.38 ± 0.3 eV
Sc2S3 + 2 YN = 2 ScN + Y2S3   -1.94 ± 0.3 eV

2 Al2O3 + 3 ZrF4 -> 4 AlF3 + 3 ZrO2   -56 ± 10 kcal/mol
3 MgI2 + 2 LuF3 -> 3 MgF2 + 2 LuI3   -7 ± 3 kcal/mol
4 NdCl3 + 3 ZrBr4 -> 4 NdBr3 + 3 ZrCl4   -22 ± 5 kcal/mol
CsF + AgBr -> CsBr + AgF   11 ± 0.7 kcal/mol

2 CsF + CaI2 = 2 CsI + CaF2   −2.91 ± 0.05 eV
BeO + CaTe = BeTe + CaO   2.42 ± 0.12 eV
Ag2O + MgI2 = 2 AgI + MgO   −3.38 ± 0.1 eV